## Relaxed crystal structures (computed, ±0.07 eV per atom)

Na2MgAlPS2O12
Space group Cc (No. 9), 228 atoms in the conventional cell
Cell: a = 14.719 Å, b = 8.496 Å, c = 21.295 Å, β = 90.87 °
Na ×4 at 0.3190 0.3114 0.2378; neighbours 8 O at 2.26–3.01 Å
Na ×4 at 0.4806 0.8365 0.5926; neighbours 8 O at 2.27–2.77 Å
Na ×4 at 0.0111 0.3189 0.9112; neighbours 8 O at 2.27–2.78 Å
Na ×4 at 0.4915 0.5220 0.4988; neighbours 6 O at 2.29–2.60 Å
Na ×4 at 0.1560 0.5176 0.8298; neighbours 6 O at 2.35–2.53 Å
Na ×4 at 0.3188 0.9611 0.1627; neighbours 7 O at 2.36–2.92 Å
Mg ×4 at 0.0064 0.0025 0.3555; neighbours 6 O at 1.94–2.15 Å
Mg ×4 at 0.1653 0.4954 0.6860; neighbours 6 O at 1.92–2.11 Å
Mg ×4 at 0.3352 0.0098 0.0203; neighbours 6 O at 1.92–2.09 Å
Al ×4 at 0.4934 0.5069 0.6488; neighbours 6 O at 1.85–2.05 Å
Al ×4 at 0.1701 0.4954 0.9794; neighbours 6 O at 1.80–2.06 Å
Al ×4 at 0.3398 0.9947 0.3152; neighbours 6 O at 1.81–2.08 Å
P ×4 at 0.4982 0.2013 0.2534; neighbours 4 O at 1.50–1.57 Å
P ×4 at 0.3118 0.6443 0.5861; neighbours 4 O at 1.50–1.56 Å
P ×4 at 0.4837 0.1458 0.9240; neighbours 4 O at 1.50–1.56 Å
S ×4 at 0.3584 0.6504 0.2511; neighbours 4 O at 1.43–1.48 Å
S ×4 at 0.1476 0.1309 0.2500; neighbours 4 O at 1.44–1.49 Å
S ×4 at 0.1643 0.2121 0.5836; neighbours 4 O at 1.44–1.49 Å
S ×4 at 0.0234 0.6669 0.5792; neighbours 4 O at 1.45–1.48 Å
S ×4 at 0.3262 0.7112 0.9138; neighbours 4 O at 1.44–1.49 Å
S ×4 at 0.1939 0.1562 0.9144; neighbours 4 O at 1.43–1.49 Å
O ×4 at 0.0091 0.7956 0.3129; neighbours 1 P at 1.51 Å, 1 Mg at 1.98 Å, 1 Na at 2.31 Å
O ×4 at 0.4079 0.5859 0.3036; neighbours 1 S at 1.43 Å, 1 Mg at 1.94 Å, 1 Na at 3.01 Å
O ×4 at 0.1042 0.1025 0.3088; neighbours 1 S at 1.44 Å, 1 Mg at 1.96 Å
O ×4 at 0.4786 0.6883 0.6958; neighbours 1 P at 1.57 Å, 1 Al at 1.85 Å, 2 Na at 2.53 Å
O ×4 at 0.0970 0.9371 0.6964; neighbours 1 S at 1.47 Å, 1 Al at 1.91 Å
O ×4 at 0.4077 0.3762 0.6918; neighbours 1 S at 1.48 Å, 1 Al at 1.92 Å
O ×4 at 0.1852 0.2884 0.6429; neighbours 1 S at 1.45 Å, 1 Mg at 2.01 Å, 1 Na at 2.92 Å
O ×4 at 0.0676 0.5745 0.6283; neighbours 1 S at 1.45 Å, 1 Mg at 1.99 Å, 1 Na at 2.51 Å
O ×4 at 0.2626 0.6025 0.6449; neighbours 1 P at 1.50 Å, 1 Mg at 1.92 Å, 1 Na at 2.26 Å
O ×4 at 0.1468 0.6716 0.0331; neighbours 1 S at 1.48 Å, 1 Al at 1.92 Å, 1 Na at 2.77 Å
O ×4 at 0.2621 0.4173 0.0270; neighbours 1 P at 1.54 Å, 1 Al at 1.80 Å
O ×4 at 0.0704 0.3587 0.0189; neighbours 1 S at 1.48 Å, 1 Al at 2.06 Å, 1 Na at 2.46 Å
O ×4 at 0.3393 0.8240 0.9636; neighbours 1 S at 1.44 Å, 1 Mg at 1.99 Å, 1 Na at 2.78 Å
O ×4 at 0.2424 0.1101 0.9699; neighbours 1 S at 1.43 Å, 1 Mg at 1.92 Å
O ×4 at 0.4408 0.1199 0.9871; neighbours 1 P at 1.51 Å, 1 Mg at 1.96 Å, 1 Na at 2.34 Å
O ×4 at 0.3140 0.2056 0.3526; neighbours 1 S at 1.49 Å, 1 Al at 2.00 Å, 1 Na at 2.61 Å
O ×4 at 0.4282 0.9397 0.3711; neighbours 1 P at 1.56 Å, 1 Al at 1.81 Å, 1 Na at 2.53 Å
O ×4 at 0.2415 0.8894 0.3568; neighbours 1 S at 1.47 Å, 1 Al at 1.93 Å
O ×4 at 0.4067 0.3902 0.4128; neighbours 1 S at 1.47 Å, 1 Mg at 2.15 Å, 2 Na at 2.35–2.47 Å
O ×4 at 0.4965 0.6816 0.4126; neighbours 1 P at 1.50 Å, 1 Mg at 1.96 Å, 1 Na at 2.29 Å
O ×4 at 0.1020 0.9105 0.4159; neighbours 1 S at 1.47 Å, 1 Mg at 2.05 Å, 2 Na at 2.37–2.60 Å
O ×4 at 0.0771 0.1247 0.5890; neighbours 1 S at 1.49 Å, 1 Al at 2.05 Å, 2 Na at 2.29–2.44 Å
O ×4 at 0.0257 0.8371 0.5914; neighbours 1 S at 1.47 Å, 1 Al at 1.95 Å, 1 Na at 2.56 Å
O ×4 at 0.4082 0.5667 0.5883; neighbours 1 P at 1.56 Å, 1 Al at 1.86 Å, 2 Na at 2.31–2.53 Å
O ×4 at 0.0787 0.4039 0.7437; neighbours 1 P at 1.50 Å, 1 Mg at 1.95 Å, 1 Na at 2.35 Å
O ×4 at 0.1590 0.6986 0.7426; neighbours 1 S at 1.47 Å, 1 Mg at 2.11 Å, 2 Na at 2.36–2.41 Å
O ×4 at 0.2690 0.4250 0.7493; neighbours 1 S at 1.46 Å, 1 Mg at 2.11 Å, 2 Na at 2.37–2.53 Å
O ×4 at 0.2443 0.6154 0.9223; neighbours 1 S at 1.47 Å, 1 Al at 1.94 Å, 1 Na at 2.49 Å
O ×4 at 0.1833 0.3309 0.9135; neighbours 1 S at 1.49 Å, 1 Al at 1.99 Å, 2 Na at 2.42–2.54 Å
O ×4 at 0.0768 0.5582 0.9242; neighbours 1 P at 1.56 Å, 1 Al at 1.87 Å, 2 Na at 2.27–2.36 Å
O ×4 at 0.2367 0.8952 0.0688; neighbours 1 S at 1.44 Å, 1 Mg at 2.04 Å, 1 Na at 2.39 Å
O ×4 at 0.3270 0.1774 0.0861; neighbours 1 P at 1.53 Å, 1 Mg at 2.00 Å, 2 Na at 2.27–2.46 Å
O ×4 at 0.4286 0.8859 0.0762; neighbours 1 S at 1.47 Å, 1 Mg at 2.09 Å, 2 Na at 2.50–2.55 Å
O ×4 at 0.4101 0.1006 0.2572; neighbours 1 P at 1.56 Å, 1 Al at 1.86 Å, 2 Na at 2.27–2.68 Å
O ×4 at 0.3479 0.8222 0.2569; neighbours 1 S at 1.47 Å, 1 Al at 1.93 Å, 1 Na at 2.36 Å
O ×4 at 0.2399 0.0592 0.2501; neighbours 1 S at 1.49 Å, 1 Al at 2.08 Å, 2 Na at 2.36–2.46 Å
Volume 221.9 Å³ per formula unit, formation energy -45.28 eV per formula unit

UTi
Space group P-6m2 (No. 187), 2 atoms in the conventional cell
Cell: a = 2.956 Å, c = 5.189 Å
U ×1 at 0.0000 0.0000 0.5000; neighbours 6 U at 2.96 Å, 12 Ti at 3.11–4.29 Å
Ti ×1 at 0.3333 0.6667 0.0000; neighbours 6 Ti at 2.96 Å, 12 U at 3.11–4.29 Å
Volume 39.3 Å³ per formula unit, formation energy 0.28 eV per formula unit

Na3Mn2BO6
Space group C2/m (No. 12), 24 atoms in the conventional cell
Cell: a = 10.499 Å, b = 2.889 Å, c = 10.053 Å, β = 118.52 °
Na ×2 at 0.5000 0.0000 0.5000; neighbours 6 O at 2.32–2.34 Å
Na ×4 at 0.6719 0.5000 0.8296; neighbours 6 O at 2.29–2.52 Å
Mn ×4 at 0.6606 0.5000 0.3482; neighbours 5 O at 1.91–2.31 Å
B ×2 at 0.5000 0.5000 0.0000; neighbours 2 O at 1.26 Å
O ×4 at 0.5247 0.0000 0.2822; neighbours 2 Mn at 1.91 Å, 3 Na at 2.32 Å
O ×4 at 0.6999 0.5000 0.5943; neighbours 3 Mn at 1.94–2.31 Å, 3 Na at 2.34–2.52 Å
O ×4 at 0.8639 0.0000 0.9418; neighbours 1 B at 1.26 Å, 3 Na at 2.29–2.50 Å
Volume 134.0 Å³ per formula unit, formation energy -25.46 eV per formula unit

V6O7F5
Space group P1 (No. 1), 18 atoms in the conventional cell
Cell: a = 4.633 Å, b = 5.509 Å, c = 7.560 Å, α = 85.05 °, β = 87.45 °, γ = 86.51 °
V ×1 at 0.4958 0.8302 0.6654; neighbours 4 O at 1.96 Å, 2 F at 2.05 Å
V ×1 at 0.5390 0.5263 0.0130; neighbours 5 O at 1.76–1.95 Å, 1 F at 2.33 Å
V ×1 at 0.4991 0.1653 0.3324; neighbours 4 O at 1.96 Å, 2 F at 2.05 Å
V ×1 at 0.0021 0.3315 0.6701; neighbours 2 O at 1.88–1.90 Å, 4 F at 1.99–2.03 Å
V ×1 at 0.9911 0.6655 0.3256; neighbours 3 O at 1.89–1.97 Å, 3 F at 2.01–2.05 Å
V ×1 at 0.9946 0.9943 0.0002; neighbours 3 O at 1.91–1.97 Å, 3 F at 2.01–2.03 Å
O ×1 at 0.7967 0.7033 0.0982; neighbours 3 V at 1.76–1.97 Å
O ×1 at 0.6990 0.2060 0.0980; neighbours 3 V at 1.91–1.96 Å
O ×1 at 0.6947 0.5290 0.7689; neighbours 3 V at 1.90–1.97 Å
O ×1 at 0.6993 0.8641 0.4331; neighbours 3 V at 1.89–1.96 Å
O ×1 at 0.2958 0.1333 0.5664; neighbours 3 V at 1.88–1.97 Å
O ×1 at 0.3029 0.4676 0.2305; neighbours 3 V at 1.91–1.96 Å
O ×1 at 0.3005 0.7955 0.9006; neighbours 3 V at 1.91–1.96 Å
F ×1 at 0.8022 0.3661 0.4356; neighbours 3 V at 2.01–2.06 Å
F ×1 at 0.8019 0.0310 0.7661; neighbours 3 V at 2.01–2.06 Å
F ×1 at 0.1954 0.9658 0.2319; neighbours 3 V at 2.01–2.05 Å
F ×1 at 0.1974 0.2950 0.9005; neighbours 3 V at 1.99–2.33 Å
F ×1 at 0.1926 0.6301 0.5634; neighbours 3 V at 2.01–2.05 Å
Volume 191.7 Å³ per formula unit, formation energy -49.26 eV per formula unit

CeNi5Sn
Space group P6_3/mmc (No. 194), 28 atoms in the conventional cell
Cell: a = 4.863 Å, c = 19.634 Å
Ce ×2 at 0.3333 0.6667 0.2500; neighbours 18 Ni at 2.81–3.18 Å, 2 Sn at 3.18 Å, 6 Ce at 4.86 Å
Ce ×2 at 0.0000 0.0000 0.5000; neighbours 12 Ni at 2.92–3.19 Å, 6 Sn at 3.30 Å, 6 Ce at 4.86 Å
Ni ×12 at 0.6671 0.8336 0.6459; neighbours 7 Ni at 2.43–2.48 Å, 2 Sn at 2.68 Å, 3 Ce at 3.18 Å
Ni ×4 at 0.6667 0.3333 0.0416; neighbours 3 Ni at 2.48 Å, 4 Sn at 2.55–2.95 Å, 3 Ce at 2.92 Å
Ni ×2 at 0.3333 0.6667 0.7500; neighbours 9 Ni at 2.48–2.81 Å, 3 Ce at 2.81 Å
Ni ×2 at 0.0000 0.0000 0.2500; neighbours 9 Ni at 2.48–2.81 Å, 3 Ce at 2.81 Å
Sn ×4 at 0.3333 0.6667 0.0881; neighbours 10 Ni at 2.55–2.95 Å, 4 Ce at 3.18–3.30 Å
Volume 100.5 Å³ per formula unit, formation energy -3.03 eV per formula unit
Same arrangement of atoms: NdNi5Sn, PrNi5Sn, LaNi5Sn

RbCu2Br3
Space group Cmcm (No. 63), 24 atoms in the conventional cell
Cell: a = 9.828 Å, b = 12.466 Å, c = 5.371 Å
Rb ×4 at 0.5000 0.1994 0.2500; neighbours 8 Br at 3.48–3.58 Å
Cu ×8 at 0.8283 0.0000 0.0000; neighbours 4 Br at 2.42–2.57 Å
Br ×8 at 0.7073 0.8701 0.2500; neighbours 2 Cu at 2.42 Å, 3 Rb at 3.48–3.58 Å
Br ×4 at 0.5000 0.6116 0.2500; neighbours 4 Cu at 2.57 Å, 2 Rb at 3.57 Å
Volume 164.5 Å³ per formula unit, formation energy -6.13 eV per formula unit

Na3In2Sn2P5SO24
Space group P1 (No. 1), 111 atoms in the conventional cell
Cell: a = 8.724 Å, b = 8.725 Å, c = 22.114 Å, α = 90.05 °, β = 90.06 °, γ = 119.78 °
Na: neighbours 6 to 8 O at 2.28–3.01 Å
In: neighbours 6 O at 2.04–2.19 Å
Sn: neighbours 6 O at 1.97–2.13 Å
P: neighbours 4 O at 1.50–1.56 Å
S: neighbours 4 O at 1.44–1.48 Å
O: neighbours 0 to 1 S at 1.44–1.48 Å, 0 to 1 Sn at 1.97–2.13 Å, 0 to 1 P at 1.50–1.56 Å, 0 to 2 Na at 2.28–3.01 Å, 0 to 1 In at 2.04–2.19 Å
Volume 487.0 Å³ per formula unit, formation energy -85.05 eV per formula unit

Li3CoMnO5
Space group C2/m (No. 12), 40 atoms in the conventional cell
Cell: a = 12.214 Å, b = 2.844 Å, c = 9.652 Å, β = 99.62 °
Li ×4 at 0.3188 0.5000 0.9236; neighbours 6 O at 1.97–2.40 Å
Li ×4 at 0.5882 0.0000 0.2691; neighbours 6 O at 1.84–2.44 Å
Li ×2 at 0.5000 0.5000 0.5000; neighbours 6 O at 2.02–2.13 Å
Li ×2 at 0.5000 0.0000 0.0000; neighbours 6 O at 2.05–2.07 Å
Mn ×4 at 0.7006 0.0000 0.6051; neighbours 6 O at 1.85–1.96 Å
Co ×4 at 0.6000 0.5000 0.8039; neighbours 6 O at 1.84–2.02 Å
O ×4 at 0.7455 0.5000 0.7301; neighbours 2 Mn at 1.89 Å, 1 Co at 2.02 Å, 3 Li at 2.03–2.40 Å
O ×4 at 0.5415 0.5000 0.1530; neighbours 5 Li at 1.84–2.05 Å, 1 Co at 1.84 Å
O ×4 at 0.6496 0.0000 0.9261; neighbours 2 Co at 1.88 Å, 4 Li at 2.02–2.07 Å
O ×4 at 0.4379 0.0000 0.3426; neighbours 1 Mn at 1.85 Å, 2 Co at 2.00 Å, 3 Li at 2.08–2.13 Å
O ×4 at 0.3404 0.5000 0.5306; neighbours 3 Mn at 1.94–1.96 Å, 3 Li at 2.02–2.44 Å
Volume 82.6 Å³ per formula unit, formation energy -18.99 eV per formula unit

* * *

## NaAlS2O8 polymorphs (±7 meV/atom)

1) C2/m, 136.7 Å³ per formula unit, relative energy 0 meV/atom; a = 7.811 Å, b = 5.017 Å, c = 6.985 Å, β = 92.3 °
   Na: 10 O at 2.41–3.05 Å
   Al: 6 O at 1.84–1.90 Å
   S: 4 O at 1.43–1.49 Å
   O: 1 S at 1.43–1.49 Å, 0 to 3 Na at 2.41–3.05 Å, 0 to 1 Al at 1.84–1.90 Å

2) Pnma, 136.9 Å³ per formula unit, relative energy 27 meV/atom; a = 13.636 Å, b = 4.975 Å, c = 8.075 Å
   Na: 6 O at 2.30–2.61 Å
   Al: 6 O at 1.85–1.89 Å
   S: 4 O at 1.43–1.48 Å
   O: 1 S at 1.43–1.48 Å, 0 to 3 Na at 2.30–2.61 Å, 0 to 1 Al at 1.85–1.89 Å